# Crystal structure (calculated, machine-learned potential, ±0.03 eV/atom)

### CaTeO3
Space group P-1 (No. 2), 90 atoms in the conventional cell
Cell: a = 10.207 Å, b = 11.294 Å, c = 13.836 Å, α = 78.97 °, β = 86.42 °, γ = 72.70 °
Ca ×2 at 0.2837 0.8780 0.2396; neighbours 7 O at 2.33–2.60 Å
Ca ×2 at 0.2367 0.4250 0.2571; neighbours 7 O at 2.32–2.72 Å
Ca ×2 at 0.6057 0.3683 0.9262; neighbours 7 O at 2.32–2.54 Å
Ca ×2 at 0.9272 0.8551 0.5931; neighbours 8 O at 2.38–2.72 Å
Ca ×2 at 0.5654 0.8703 0.9226; neighbours 8 O at 2.35–2.79 Å
Ca ×2 at 0.9218 0.3668 0.5735; neighbours 7 O at 2.32–2.54 Å
Ca ×2 at 0.8113 0.0365 0.0207; neighbours 7 O at 2.30–2.74 Å
Ca ×2 at 0.4585 0.0660 0.3593; neighbours 7 O at 2.26–2.60 Å
Ca ×2 at 0.1077 0.0401 0.6798; neighbours 6 O at 2.30–2.60 Å
Te ×2 at 0.2927 0.2589 0.5212; neighbours 3 O at 1.84–1.88 Å
Te ×2 at 0.4637 0.5364 0.3558; neighbours 3 O at 1.84 Å
Te ×2 at 0.6070 0.8312 0.1663; neighbours 3 O at 1.85 Å
Te ×2 at 0.6110 0.2558 0.2038; neighbours 3 O at 1.86 Å
Te ×2 at 0.1262 0.5557 0.6740; neighbours 3 O at 1.84–1.86 Å
Te ×2 at 0.9695 0.2619 0.8615; neighbours 3 O at 1.85–1.89 Å
Te ×2 at 0.9382 0.8191 0.8660; neighbours 3 O at 1.85 Å
Te ×2 at 0.7813 0.5231 0.0308; neighbours 3 O at 1.84–1.86 Å
Te ×2 at 0.2509 0.8473 0.4737; neighbours 3 O at 1.85–1.89 Å
O ×2 at 0.6450 0.2071 0.0803; neighbours 1 Te at 1.87 Å, 3 Ca at 2.40–2.55 Å
O ×2 at 0.7353 0.6963 0.0044; neighbours 1 Te at 1.84 Å, 1 Ca at 2.35 Å
O ×2 at 0.8112 0.2061 0.8770; neighbours 1 Te at 1.89 Å, 3 Ca at 2.40–2.50 Å
O ×2 at 0.0066 0.8922 0.9534; neighbours 1 Te at 1.86 Å, 2 Ca at 2.30–2.43 Å
O ×2 at 0.9907 0.8974 0.7459; neighbours 1 Te at 1.85 Å, 2 Ca at 2.30–2.42 Å
O ×2 at 0.1190 0.9517 0.5421; neighbours 1 Te at 1.85 Å, 3 Ca at 2.30–2.53 Å
O ×2 at 0.6737 0.1023 0.2891; neighbours 1 Te at 1.86 Å, 2 Ca at 2.34–2.46 Å
O ×2 at 0.3036 0.5090 0.4131; neighbours 1 Te at 1.85 Å, 2 Ca at 2.33–2.72 Å
O ×2 at 0.1353 0.8235 0.3828; neighbours 1 Te at 1.88 Å, 3 Ca at 2.35–2.60 Å
O ×2 at 0.1353 0.2075 0.5597; neighbours 1 Te at 1.88 Å, 3 Ca at 2.34–2.53 Å
O ×2 at 0.2695 0.2584 0.3891; neighbours 1 Te at 1.86 Å, 3 Ca at 2.32–2.66 Å
O ×2 at 0.4358 0.7081 0.3380; neighbours 1 Te at 1.84 Å, 1 Ca at 2.33 Å
O ×2 at 0.4247 0.5149 0.2324; neighbours 1 Te at 1.85 Å, 2 Ca at 2.32–2.40 Å
O ×2 at 0.2766 0.9839 0.3800; neighbours 1 Te at 1.89 Å, 3 Ca at 2.29–2.46 Å
O ×2 at 0.0960 0.1189 0.8250; neighbours 1 Te at 1.88 Å, 2 Ca at 2.33–2.52 Å
O ×2 at 0.4291 0.2510 0.2099; neighbours 1 Te at 1.87 Å, 3 Ca at 2.48–2.60 Å
O ×2 at 0.7635 0.9303 0.8693; neighbours 1 Te at 1.85 Å, 3 Ca at 2.33–2.74 Å
O ×2 at 0.4656 0.7962 0.1095; neighbours 1 Te at 1.86 Å, 3 Ca at 2.33–2.79 Å
O ×2 at 0.9275 0.3678 0.7404; neighbours 1 Te at 1.85 Å, 2 Ca at 2.32–2.45 Å
O ×2 at 0.6135 0.4925 0.0597; neighbours 1 Te at 1.85 Å, 2 Ca at 2.34–2.54 Å
O ×2 at 0.6313 0.9485 0.0578; neighbours 1 Te at 1.86 Å, 3 Ca at 2.32–2.45 Å
O ×2 at 0.1402 0.6945 0.5808; neighbours 1 Te at 1.86 Å, 2 Ca at 2.40–2.54 Å
O ×2 at 0.4894 0.9538 0.2285; neighbours 1 Te at 1.85 Å, 3 Ca at 2.36–2.55 Å
O ×2 at 0.0700 0.4858 0.5805; neighbours 1 Te at 1.84 Å, 2 Ca at 2.32–2.45 Å
O ×2 at 0.9649 0.6404 0.7298; neighbours 1 Te at 1.85 Å, 2 Ca at 2.37–2.72 Å
O ×2 at 0.7899 0.4784 0.9076; neighbours 1 Te at 1.86 Å, 2 Ca at 2.32–2.52 Å
O ×2 at 0.4269 0.1062 0.5337; neighbours 1 Te at 1.84 Å, 2 Ca at 2.26–2.52 Å
Volume 83.0 Å³ per formula unit, formation energy -2.197 eV/atom


# Crystal structures (±3 kJ/mol per atom)

CaTeO3
Space group P4_3 (No. 78), 100 atoms in the conventional cell
Cell: a = 12.062 Å, c = 11.029 Å
Ca ×4 at 0.2434 0.2268 0.2744
Ca ×4 at 0.3440 0.0381 0.0124
Ca ×4 at 0.2665 0.7399 0.0388
Ca ×4 at 0.1631 0.4333 0.5171
Ca ×4 at 0.4609 0.8639 0.2674
Te ×4 at 0.3844 0.0078 0.5096
Te ×4 at 0.3124 0.5546 0.2669
Te ×4 at 0.0580 0.1561 0.9958
Te ×4 at 0.3418 0.5587 0.7917
Te ×4 at 0.1689 0.9372 0.7919
O ×4 at 0.4098 0.2429 0.1627
O ×4 at 0.0290 0.5050 0.6406
O ×4 at 0.9846 0.5091 0.8826
O ×4 at 0.1343 0.8167 0.3442
O ×4 at 0.2733 0.4476 0.7000
O ×4 at 0.5966 0.8014 0.4119
O ×4 at 0.7128 0.0970 0.6646
O ×4 at 0.2733 0.8808 0.8991
O ×4 at 0.0438 0.7802 0.6012
O ×4 at 0.6288 0.1404 0.9605
O ×4 at 0.3212 0.3338 0.4354
O ×4 at 0.0907 0.2545 0.4073
O ×4 at 0.6798 0.6042 0.4817
O ×4 at 0.4012 0.2255 0.6431
O ×4 at 0.7916 0.9174 0.3237
Volume 80.2 Å³ per formula unit, formation energy -1069 kJ/mol

Ca3TeO6
Space group P2_1/c (No. 14), 20 atoms in the conventional cell
Cell: a = 5.550 Å, b = 5.791 Å, c = 9.698 Å, β = 124.59 °
Ca ×4 at 0.7707 0.4452 0.7550
Ca ×2 at 0.0000 0.5000 0.5000
Te ×2 at 0.5000 0.5000 0.0000
O ×4 at 0.7392 0.7734 0.0693
O ×4 at 0.1705 0.6784 0.9512
O ×4 at 0.3874 0.9465 0.2754
Volume 128.3 Å³ per formula unit, formation energy -2610 kJ/mol

CaTeO3
Space group P1 (No. 1), 90 atoms in the conventional cell
Cell: a = 10.206 Å, b = 11.254 Å, c = 13.932 Å, α = 78.55 °, β = 85.80 °, γ = 72.88 °
Ca: neighbours 6 to 8 O at 2.25–2.98 Å
Te: neighbours 3 O at 1.84–1.89 Å
O: neighbours 1 Te at 1.84–1.89 Å, 1 to 3 Ca at 2.25–2.98 Å
Volume 83.3 Å³ per formula unit, formation energy -1060 kJ/mol

CaTe2O5
Space group P2_1/c (No. 14), 32 atoms in the conventional cell
Cell: a = 9.343 Å, b = 5.687 Å, c = 11.074 Å, β = 115.21 °
Ca ×4 at 0.9800 0.2023 0.3601
Te ×4 at 0.7353 0.8220 0.7780
Te ×4 at 0.6505 0.3547 0.5093
O ×4 at 0.5209 0.8930 0.9087
O ×4 at 0.7985 0.5195 0.6531
O ×4 at 0.7721 0.0914 0.8993
O ×4 at 0.8533 0.5078 0.2095
O ×4 at 0.8835 0.8547 0.4119
Volume 133.1 Å³ per formula unit, formation energy -1411 kJ/mol

Ca2TeO5
Space group Ima2 (No. 46), 32 atoms in the conventional cell
Cell: a = 16.921 Å, b = 4.682 Å, c = 5.704 Å
Ca ×8 at 0.1598 0.5781 0.0784
Te ×4 at 0.5000 0.0000 0.9768
O ×4 at 0.2500 0.8042 0.3102
O ×8 at 0.1018 0.3615 0.4598
O ×8 at 0.4601 0.7441 0.7277
Volume 113.0 Å³ per formula unit, formation energy -1659 kJ/mol

CaTeO3
Space group P4_1 (No. 76), 100 atoms in the conventional cell
Cell: a = 12.063 Å, c = 11.029 Å
Ca ×4 at 0.2268 0.2434 0.2744
Ca ×4 at 0.0381 0.3440 0.0125
Ca ×4 at 0.7399 0.2665 0.0389
Ca ×4 at 0.4333 0.1631 0.5171
Ca ×4 at 0.8639 0.4609 0.2674
Te ×4 at 0.0078 0.3844 0.5096
Te ×4 at 0.5547 0.3123 0.2668
Te ×4 at 0.1561 0.0580 0.9958
Te ×4 at 0.5587 0.3418 0.7917
Te ×4 at 0.9371 0.1689 0.7919
O ×4 at 0.2428 0.4097 0.1626
O ×4 at 0.5050 0.0290 0.6406
O ×4 at 0.5091 0.9846 0.8826
O ×4 at 0.8168 0.1344 0.3441
O ×4 at 0.4476 0.2732 0.7000
O ×4 at 0.8014 0.5966 0.4118
O ×4 at 0.0970 0.7128 0.6646
O ×4 at 0.8808 0.2733 0.8991
O ×4 at 0.7802 0.0438 0.6012
O ×4 at 0.1404 0.6288 0.9606
O ×4 at 0.3338 0.3212 0.4354
O ×4 at 0.2545 0.0907 0.4073
O ×4 at 0.6043 0.6798 0.4817
O ×4 at 0.2254 0.4011 0.6431
O ×4 at 0.9174 0.7917 0.3236
Volume 80.2 Å³ per formula unit, formation energy -1069 kJ/mol